# Polymorphs of Li3FeF6 (computed, from a machine-learned potential, ±6 kJ/mol)

1) P2_1/c, 96.6 Å³ per formula unit, energy above the lowest 25.6 kJ/mol; a = 4.998 Å, b = 5.074 Å, c = 9.090 Å, β = 123.0 °
   Li: 4 to 6 F at 1.89–2.23 Å
   Fe: 6 F at 1.92–1.94 Å
   F: 2 to 3 Li at 1.89–2.23 Å, 1 Fe at 1.92–1.94 Å
2) C2/m, 101.5 Å³ per formula unit, energy above the lowest 31.7 kJ/mol; a = 9.050 Å, b = 5.307 Å, c = 9.524 Å, β = 117.4 °
   Li: 5 F at 1.79–2.12 Å
   Fe: 6 F at 1.88–1.95 Å
   F: 1 to 3 Li at 1.79–2.12 Å, 1 Fe at 1.88–1.95 Å
3) R-3, 102.3 Å³ per formula unit, energy above the lowest 21.3 kJ/mol; a = 8.426 Å, c = 9.982 Å
   Li: 6 F at 1.89–2.21 Å
   Fe: 6 F at 1.92 Å
   F: 3 Li at 1.89–2.21 Å, 1 Fe at 1.92 Å
4) P-31c, 99.8 Å³ per formula unit, energy above the lowest 27.4 kJ/mol; a = 5.020 Å, c = 9.143 Å
   Li: 6 F at 1.91–2.13 Å
   Fe: 6 F at 1.93 Å
   F: 3 Li at 1.91–2.13 Å, 1 Fe at 1.93 Å
5) C2/c, 100.8 Å³ per formula unit, energy above the lowest 0.0 kJ/mol; a = 14.233 Å, b = 8.589 Å, c = 9.950 Å, β = 95.9 °
   Li: 4 to 6 F at 1.83–2.36 Å
   Fe: 6 F at 1.90–1.96 Å
   F: 2 to 3 Li at 1.83–2.36 Å, 1 Fe at 1.90–1.96 Å
6) Pna2_1, 99.0 Å³ per formula unit, energy above the lowest 4.0 kJ/mol; a = 9.487 Å, b = 8.393 Å, c = 4.973 Å
   Li: 5 to 6 F at 1.85–2.36 Å
   Fe: 6 F at 1.90–1.95 Å
   F: 1 Fe at 1.90–1.95 Å, 2 to 4 Li at 1.85–2.36 Å

---

# Polymorphs of Li4FeO3F (±1.4 kcal/mol)

a) Cc, 93.5 Å³ per formula unit, energy above the lowest 6.1 kcal/mol; a = 7.872 Å, b = 7.736 Å, c = 6.141 Å, β = 90.6 °
   Li: 2 to 4 O at 1.86–2.17 Å, 0 to 2 F at 1.88–2.08 Å
   Fe: 3 O at 1.83–1.85 Å, 1 F at 2.02 Å
   O: 1 Fe at 1.83–1.85 Å, 4 to 5 Li at 1.86–2.17 Å
   F: 3 Li at 1.88–2.08 Å, 1 Fe at 2.02 Å

b) P-1, 92.0 Å³ per formula unit, energy above the lowest 6.8 kcal/mol; a = 5.104 Å, b = 5.236 Å, c = 7.846 Å, α = 70.8 °, β = 80.7 °, γ = 68.4 °
   Li: 2 to 4 O at 1.89–2.11 Å, 0 to 2 F at 1.99–2.12 Å
   Fe: 3 O at 1.81–1.84 Å, 1 F at 2.03 Å
   O: 1 Fe at 1.81–1.84 Å, 4 to 5 Li at 1.89–2.11 Å
   F: 3 Li at 1.99–2.12 Å, 1 Fe at 2.03 Å

c) Cmc2_1, 88.5 Å³ per formula unit, energy above the lowest 0.0 kcal/mol; a = 7.896 Å, b = 7.140 Å, c = 6.282 Å
   Li: 3 O at 1.88–2.02 Å, 1 F at 1.98–2.05 Å
   Fe: 3 O at 1.83 Å, 1 F at 2.07 Å
   O: 1 Fe at 1.83 Å, 4 Li at 1.88–2.02 Å
   F: 4 Li at 1.98–2.05 Å, 1 Fe at 2.07 Å

d) P1, 90.9 Å³ per formula unit, energy above the lowest 49.0 kcal/mol; a = 5.085 Å, b = 5.390 Å, c = 7.839 Å, α = 100.8 °, β = 101.1 °, γ = 115.2 °
   Li: 1 to 2 F at 1.83–2.34 Å, 3 to 4 O at 1.89–2.48 Å
   Fe: 3 to 4 O at 1.87–2.22 Å, 0 to 1 F at 2.14 Å
   O: 0 to 1 O at 1.53 Å, 3 to 5 Li at 1.89–2.48 Å, 1 to 2 Fe at 1.87–2.22 Å
   F: 4 to 5 Li at 1.83–2.34 Å, 0 to 1 Fe at 2.14 Å

e) P1, 90.5 Å³ per formula unit, energy above the lowest 5.2 kcal/mol; a = 5.189 Å, b = 5.311 Å, c = 7.676 Å, α = 69.8 °, β = 79.7 °, γ = 65.8 °
   Li: 0 to 2 F at 1.87–2.34 Å, 2 to 4 O at 1.89–2.37 Å
   Fe: 3 O at 1.81–1.85 Å, 1 F at 2.00–2.01 Å
   O: 1 Fe at 1.81–1.85 Å, 3 to 5 Li at 1.89–2.37 Å
   F: 3 to 4 Li at 1.87–2.34 Å, 1 Fe at 2.00–2.01 Å

---

# Crystal structure (±3 kJ/mol per atom)

Fe3OF7
Space group R3m (No. 160), 33 atoms in the conventional cell
Cell: a = 6.048 Å, c = 13.072 Å
Fe ×9 at 0.5067 0.4933 0.8800
O ×3 at 0.6667 0.3333 0.9503
F ×3 at 0.6667 0.3333 0.4664
F ×9 at 0.5150 0.4850 0.6149
F ×9 at 0.8201 0.6402 0.7992
Volume 138.1 Å³ per formula unit, formation energy -2439 kJ/mol

---

# Crystal structures (±0.7 kcal/mol per atom)

### Fe2OF3
Space group Amm2 (No. 38), 60 atoms in the conventional cell
Cell: a = 15.321 Å, b = 6.792 Å, c = 6.539 Å
Fe ×4 at 0.8999 0.0000 0.9728
Fe ×4 at 0.2997 0.0000 0.0249
Fe ×2 at 0.5000 0.0000 0.0169
Fe ×2 at 0.0000 0.0000 0.5203
Fe ×4 at 0.3997 0.0000 0.4774
Fe ×4 at 0.1999 0.0000 0.4987
O ×4 at 0.2978 0.0000 0.3199
O ×2 at 0.5000 0.0000 0.3136
O ×4 at 0.8981 0.0000 0.6777
F ×4 at 0.0000 0.2914 0.4847
F ×8 at 0.1999 0.2930 0.4988
F ×8 at 0.3997 0.2913 0.5104
F ×4 at 0.9011 0.0000 0.2873
F ×4 at 0.3011 0.0000 0.7100
F ×2 at 0.5000 0.0000 0.7059
Volume 68.0 Å³ per formula unit, formation energy -312 kcal/mol

### Na6ZnHf7P12O48
Space group P1 (No. 1), 222 atoms in the conventional cell
Cell: a = 8.826 Å, b = 15.236 Å, c = 22.496 Å, α = 89.87 °, β = 89.98 °, γ = 89.95 °
Na: neighbours 5 to 7 O at 2.24–3.01 Å
Hf: neighbours 6 O at 2.00–2.12 Å
Zn: neighbours 5 O at 1.96–2.24 Å
P: neighbours 4 O at 1.50–1.56 Å
O: neighbours 1 P at 1.50–1.56 Å, 0 to 1 Hf at 2.00–2.12 Å, 0 to 3 Na at 2.24–3.01 Å, 0 to 1 Zn at 1.96–2.24 Å
Volume 1008.3 Å³ per formula unit, formation energy -5085 kcal/mol

### Cs2LiScF6
Space group Fm-3m (No. 225), 40 atoms in the conventional cell
Cell: a = 8.585 Å
Cs ×8 at 0.2500 0.2500 0.2500
Li ×4 at 0.0000 0.0000 0.0000
Sc ×4 at 0.0000 0.5000 0.0000
F ×24 at 0.2368 0.5000 0.0000
Volume 158.2 Å³ per formula unit, formation energy -827 kcal/mol
Same arrangement of atoms: Ca2InNbO6, Rb2NaMoBr6, Eu2InTiO6, Cs2CuTaBr6

---

# Polymorphs of Li3Fe4O3F9 (±3 kcal/mol)

A) P1, 192.7 Å³ per formula unit, relative energy 5.9 kcal/mol
   Li: 4 to 6 F at 1.90–2.17 Å, 0 to 1 O at 2.20–2.22 Å
   Fe: 2 to 3 O at 1.86–2.21 Å, 3 to 4 F at 1.90–2.18 Å
   O: 3 to 4 Fe at 1.86–2.21 Å, 0 to 1 Li at 2.20–2.22 Å
   F: 1 to 2 Fe at 1.90–2.18 Å, 1 to 3 Li at 1.90–2.17 Å

B) P1, 190.4 Å³ per formula unit, relative energy 9.2 kcal/mol
   Li: 5 to 6 F at 1.84–2.31 Å, 0 to 1 O at 2.18–2.27 Å
   Fe: 2 to 3 O at 1.88–2.17 Å, 3 to 4 F at 1.85–2.23 Å
   O: 3 to 4 Fe at 1.88–2.17 Å, 0 to 1 Li at 2.18–2.27 Å
   F: 1 to 3 Li at 1.84–2.31 Å, 1 to 2 Fe at 1.85–2.23 Å

C) P1, 194.5 Å³ per formula unit, relative energy 0.0 kcal/mol
   Li: 4 to 6 F at 1.86–2.31 Å, 0 to 1 O at 2.11–2.15 Å
   Fe: 1 to 3 O at 1.86–2.01 Å, 2 to 5 F at 1.92–2.08 Å
   O: 3 Fe at 1.86–2.01 Å, 0 to 1 Li at 2.11–2.15 Å
   F: 1 to 2 Fe at 1.92–2.08 Å, 1 to 3 Li at 1.86–2.31 Å

---

# Crystal structures (±1.2 kcal/mol per atom)

Li7FeO5F
Space group P1 (No. 1), 28 atoms in the conventional cell
Cell: a = 5.395 Å, b = 5.404 Å, c = 10.665 Å, α = 87.03 °, β = 87.10 °, γ = 61.58 °
Li ×1 at 0.0252 0.6310 0.2392
Li ×1 at 0.3783 0.5924 0.3658
Li ×1 at 0.3554 0.3272 0.0910
Li ×1 at 0.3306 0.3542 0.5719
Li ×1 at 0.2792 0.0304 0.2413
Li ×1 at 0.7225 0.2792 0.2257
Li ×1 at 0.6165 0.9980 0.3735
Li ×1 at 0.3025 0.7435 0.7277
Li ×1 at 0.6441 0.0034 0.7378
Li ×1 at 0.6566 0.6868 0.0735
Li ×1 at 0.6912 0.6547 0.5899
Li ×1 at 0.5989 0.3982 0.8716
Li ×1 at 0.9576 0.6406 0.8692
Li ×1 at 0.9872 0.3037 0.7389
Fe ×1 at 0.0149 1.0000 0.9962
Fe ×1 at 0.0076 0.0110 0.4961
O ×1 at 0.9499 0.0058 0.8295
O ×1 at 0.0041 0.9483 0.3295
O ×1 at 0.3319 0.7069 0.5382
O ×1 at 0.0183 0.2884 0.5661
O ×1 at 0.3715 0.3098 0.2755
O ×1 at 0.2950 0.0035 0.0674
O ×1 at 0.6788 0.0305 0.5480
O ×1 at 0.6690 0.6516 0.7736
O ×1 at 0.0269 0.6722 0.0443
O ×1 at 0.7132 0.3227 0.0426
F ×1 at 0.3071 0.3750 0.7754
F ×1 at 0.6518 0.6714 0.2736
Volume 136.5 Å³ per formula unit, formation energy −674 kcal/mol

La2Co5Ni5
Space group Pmmm (No. 47), 12 atoms in the conventional cell
Cell: a = 3.954 Å, b = 5.070 Å, c = 8.660 Å
La ×1 at 0.5000 0.5000 0.0000
La ×1 at 0.5000 0.0000 0.5000
Co ×2 at 0.5000 0.5000 0.3424
Co ×2 at 0.5000 0.0000 0.8366
Co ×1 at 0.0000 0.5000 0.5000
Ni ×1 at 0.0000 0.0000 0.0000
Ni ×4 at 0.0000 0.7505 0.2495
Volume 173.6 Å³ per formula unit, formation energy −26 kcal/mol

MgNbVO4
Space group I-4m2 (No. 119), 14 atoms in the conventional cell
Cell: a = 4.110 Å, c = 8.613 Å
Mg ×2 at 0.0000 0.5000 0.7500
Nb ×2 at 0.5000 0.5000 0.5000
V ×2 at 0.5000 0.0000 0.7500
O ×4 at 0.0000 0.5000 0.5038
O ×4 at 0.0000 0.0000 0.7562
Volume 72.7 Å³ per formula unit, formation energy −416 kcal/mol

Li2UBr6
Space group P2 (No. 3), 36 atoms in the conventional cell
Cell: a = 6.810 Å, b = 23.531 Å, c = 6.860 Å, β = 110.55 °
Li ×1 at 0.5000 0.0857 0.5000
Li ×1 at 0.0000 0.1650 0.5000
Li ×1 at 0.5000 0.5839 0.5000
Li ×1 at 0.0000 0.4215 0.0000
Li ×1 at 0.5000 0.3301 0.0000
Li ×1 at 0.5000 0.6681 0.0000
Li ×1 at 0.0000 0.9212 0.0000
Li ×1 at 0.5000 0.8292 0.0000
U ×1 at 0.5000 0.2517 0.5000
U ×1 at 0.0000 0.4999 0.5000
U ×1 at 0.5000 0.7509 0.5000
U ×1 at 0.0000 0.9983 0.5000
Br ×2 at 0.2515 0.2499 0.7434
Br ×2 at 0.2553 0.0834 0.7379
Br ×2 at 0.7519 0.5002 0.7437
Br ×2 at 0.7554 0.1663 0.7376
Br ×2 at 0.7376 0.3336 0.7675
Br ×2 at 0.2553 0.7495 0.7497
Br ×2 at 0.2351 0.4167 0.7649
Br ×2 at 0.2612 0.5828 0.7403
Br ×2 at 0.7512 0.9998 0.7432
Br ×2 at 0.7373 0.6658 0.7563
Br ×2 at 0.7403 0.8331 0.7631
Br ×2 at 0.2379 0.9161 0.7679
Volume 257.3 Å³ per formula unit, formation energy −351 kcal/mol

---

# Polymorphs of Fe6O5F7 (±7 meV/atom)

1) P1, 197.0 Å³ per formula unit, relative energy 11 meV/atom
   Fe: 2 to 3 O at 1.83–2.01 Å, 3 to 4 F at 1.93–2.15 Å
   O: 3 Fe at 1.83–2.01 Å
   F: 3 Fe at 1.93–2.15 Å
2) C2, 196.9 Å³ per formula unit, relative energy 8 meV/atom
   Fe: 2 to 3 O at 1.83–2.00 Å, 3 to 4 F at 1.99–2.18 Å
   O: 3 Fe at 1.83–2.00 Å
   F: 3 Fe at 1.99–2.18 Å
3) Pm, 196.8 Å³ per formula unit, relative energy 0 meV/atom
   Fe: 2 to 3 O at 1.86–1.95 Å, 3 to 4 F at 1.98–2.18 Å
   O: 3 Fe at 1.86–1.95 Å
   F: 3 Fe at 1.98–2.18 Å

---

# Polymorphs of Li2FeF6 (±6 kJ/mol)

1) P1, 94.6 Å³ per formula unit, energy above the lowest 3.2 kJ/mol
   Li: 4 to 6 F at 1.85–2.14 Å
   Fe: 6 F at 1.74–1.92 Å
   F: 1 Fe at 1.74–1.92 Å, 1 to 2 Li at 1.85–2.14 Å
2) P-1, 98.3 Å³ per formula unit, energy above the lowest 22.8 kJ/mol
   Li: 4 to 6 F at 1.81–2.23 Å
   Fe: 6 F at 1.74–1.94 Å
   F: 1 to 2 Li at 1.81–2.23 Å, 1 Fe at 1.74–1.94 Å
3) P4_2/mnm, 92.6 Å³ per formula unit, energy above the lowest 0.0 kJ/mol
   Li: 6 F at 1.88–2.07 Å
   Fe: 6 F at 1.78–1.93 Å
   F: 1 Fe at 1.78–1.93 Å, 2 Li at 1.88–2.07 Å
4) C2/m, 89.7 Å³ per formula unit, energy above the lowest 15.6 kJ/mol
   Li: 6 F at 1.90–2.28 Å
   Fe: 6 F at 1.74–1.88 Å
   F: 1 Fe at 1.74–1.88 Å, 2 Li at 1.90–2.28 Å

---

# Polymorphs of MgFe6O7F5 (±12 kJ/mol)

a) P1, 209.3 Å³ per formula unit, energy above the lowest 0.0 kJ/mol
   Mg: 3 F at 1.92–2.09 Å, 3 O at 2.00–2.08 Å
   Fe: 3 to 4 O at 1.84–2.04 Å, 1 to 3 F at 1.92–2.28 Å
   O: 3 Fe at 1.84–2.04 Å, 0 to 1 Mg at 2.00–2.08 Å
   F: 2 to 3 Fe at 1.92–2.28 Å, 0 to 1 Mg at 1.92–2.09 Å
b) P1, 205.0 Å³ per formula unit, energy above the lowest 158.6 kJ/mol
   Mg: 3 F at 1.92–2.06 Å, 3 O at 1.95–2.02 Å
   Fe: 3 to 5 O at 1.83–2.14 Å, 1 to 3 F at 2.00–2.35 Å
   O: 3 Fe at 1.83–2.14 Å, 0 to 1 Mg at 1.95–2.02 Å
   F: 3 Fe at 2.00–2.35 Å, 0 to 1 Mg at 1.92–2.06 Å
c) P1, 215.4 Å³ per formula unit, energy above the lowest 5.0 kJ/mol
   Mg: 4 F at 1.96–2.03 Å, 2 O at 1.97 Å
   Fe: 3 to 4 O at 1.82–2.05 Å, 1 to 3 F at 1.96–2.37 Å
   O: 3 Fe at 1.82–2.05 Å, 0 to 1 Mg at 1.97 Å
   F: 0 to 1 Mg at 1.96–2.03 Å, 2 to 3 Fe at 1.96–2.37 Å
d) P1, 219.2 Å³ per formula unit, energy above the lowest 97.8 kJ/mol
   Mg: 3 O at 1.93–2.14 Å, 3 F at 1.95–2.19 Å
   Fe: 3 to 4 O at 1.87–2.04 Å, 1 to 3 F at 1.94–2.26 Å
   O: 3 Fe at 1.87–2.04 Å, 0 to 1 Mg at 1.93–2.14 Å
   F: 2 to 3 Fe at 1.94–2.26 Å, 0 to 1 Mg at 1.95–2.19 Å
e) P1, 214.1 Å³ per formula unit, energy above the lowest 118.6 kJ/mol
   Mg: 3 F at 1.91–2.03 Å, 3 O at 1.97–2.09 Å
   Fe: 0 to 3 F at 1.93–2.20 Å, 3 to 4 O at 1.85–2.10 Å
   O: 3 Fe at 1.85–2.10 Å, 0 to 1 Mg at 1.97–2.09 Å
   F: 0 to 1 Mg at 1.91–2.03 Å, 2 to 3 Fe at 1.93–2.20 Å
f) Pm, 205.6 Å³ per formula unit, energy above the lowest 126.6 kJ/mol
   Mg: 2 F at 1.90 Å, 4 O at 2.08–2.11 Å
   Fe: 3 to 4 O at 1.87–2.03 Å, 2 to 3 F at 1.94–2.49 Å
   O: 3 Fe at 1.87–2.03 Å, 0 to 1 Mg at 2.08–2.11 Å
   F: 0 to 1 Mg at 1.90 Å, 3 Fe at 1.94–2.49 Å

---

# Polymorphs of Li4Fe7O2F14 (±7 meV/atom)

a) P-1, 313.3 Å³ per formula unit, energy above the lowest 24 meV/atom
   Li: 3 to 4 F at 1.89–1.96 Å, 0 to 1 O at 2.00 Å
   Fe: 4 to 6 F at 1.98–2.26 Å, 0 to 2 O at 1.95 Å
   O: 3 Fe at 1.95 Å, 1 Li at 2.00 Å
   F: 1 Li at 1.89–1.96 Å, 2 to 3 Fe at 1.98–2.26 Å

b) P1, 305.8 Å³ per formula unit, energy above the lowest 42 meV/atom
   Li: 3 to 5 F at 1.79–2.37 Å, 0 to 1 O at 1.98–2.08 Å
   Fe: 0 to 2 O at 1.88–2.25 Å, 3 to 6 F at 1.94–2.41 Å
   O: 3 to 4 Fe at 1.88–2.25 Å, 1 Li at 1.98–2.08 Å
   F: 0 to 2 Li at 1.79–2.37 Å, 2 to 4 Fe at 1.94–2.41 Å

c) P-1, 312.7 Å³ per formula unit, energy above the lowest 0 meV/atom
   Li: 3 to 4 F at 1.80–1.94 Å, 0 to 1 O at 1.84 Å
   Fe: 4 to 6 F at 1.97–2.30 Å, 0 to 2 O at 1.93 Å
   O: 1 Li at 1.84 Å, 3 Fe at 1.93 Å
   F: 1 Li at 1.80–1.94 Å, 2 to 3 Fe at 1.97–2.30 Å